## Crystal structure (computed, ±5 kJ/mol per atom)

### Na20Zn7Sn12
Space group C2/c (No. 15), 156 atoms in the conventional cell
Cell: a = 16.047 Å, b = 9.185 Å, c = 27.797 Å, β = 102.98 °
Na ×8 at 0.0257 0.1168 0.0614; neighbours 4 Sn at 3.25–3.50 Å, 9 Na at 3.37–3.97 Å
Na ×8 at 0.7855 0.6891 0.9406; neighbours 4 Sn at 3.27–3.46 Å, 9 Na at 3.44–4.07 Å
Na ×8 at 0.6537 0.7164 0.6051; neighbours 2 Zn at 3.24–3.49 Å, 4 Sn at 3.31–3.39 Å, 7 Na at 3.34–3.73 Å
Na ×8 at 0.4074 0.0966 0.4999; neighbours 1 Zn at 2.89 Å, 2 Sn at 3.11–3.13 Å, 7 Na at 3.34–3.72 Å
Na ×8 at 0.0132 0.7153 0.6860; neighbours 6 Sn at 3.17–3.62 Å, 3 Zn at 3.26–3.31 Å, 6 Na at 3.45–3.84 Å
Na ×8 at 0.7980 0.8969 0.8132; neighbours 5 Sn at 3.14–3.50 Å, 3 Zn at 3.23–3.32 Å, 7 Na at 3.43–4.07 Å
Na ×8 at 0.0638 0.2335 0.9391; neighbours 1 Zn at 3.22 Å, 4 Sn at 3.24–3.42 Å, 9 Na at 3.42–3.74 Å
Na ×8 at 0.8432 0.5244 0.6049; neighbours 5 Sn at 3.32–3.57 Å, 7 Na at 3.37–3.76 Å, 1 Zn at 3.40 Å
Na ×8 at 0.7937 0.5238 0.8143; neighbours 4 Zn at 3.15–3.34 Å, 5 Sn at 3.16–3.64 Å, 6 Na at 3.43–3.85 Å
Na ×8 at 0.8456 0.8998 0.6042; neighbours 4 Sn at 3.23–3.37 Å, 2 Zn at 3.26–3.55 Å, 7 Na at 3.37–3.71 Å
Zn ×8 at 0.0277 0.3665 0.6669; neighbours 5 Sn at 2.63–3.09 Å, 1 Zn at 2.84 Å, 5 Na at 3.15–3.40 Å
Zn ×8 at 0.6579 0.7058 0.7310; neighbours 2 Zn at 2.73–2.84 Å, 4 Sn at 2.77–2.97 Å, 5 Na at 3.23–3.49 Å
Zn ×4 at 0.2500 0.2500 0.5000; neighbours 2 Sn at 2.56 Å, 4 Na at 2.89–3.26 Å
Zn ×8 at 0.9144 0.9740 0.7323; neighbours 2 Zn at 2.70–2.73 Å, 4 Sn at 2.79–2.88 Å, 5 Na at 3.28–3.55 Å
Sn ×8 at 0.1364 0.2107 0.8343; neighbours 3 Zn at 2.85–2.99 Å, 2 Sn at 2.92 Å, 6 Na at 3.20–3.38 Å
Sn ×8 at 0.0251 0.0586 0.6689; neighbours 4 Zn at 2.78–2.88 Å, 1 Sn at 2.93 Å, 6 Na at 3.14–3.42 Å
Sn ×8 at 0.5485 0.0384 0.5946; neighbours 1 Zn at 2.63 Å, 9 Na at 3.11–3.39 Å
Sn ×8 at 0.6736 0.5116 0.5103; neighbours 1 Zn at 2.56 Å, 8 Na at 3.23–3.50 Å
Sn ×8 at 0.8144 0.7261 0.7049; neighbours 2 Zn at 2.77–2.79 Å, 1 Sn at 2.93 Å, 9 Na at 3.22–3.64 Å
Sn ×8 at 0.0928 0.4537 0.7656; neighbours 3 Zn at 2.77–3.09 Å, 3 Sn at 2.91–2.93 Å, 5 Na at 3.24–3.57 Å
Volume 998.1 Å³ per formula unit, formation energy -804 kJ/mol